# Crystal structures (computed, from a machine-learned potential, ±1.2 kcal/mol per atom)

CoH8I2O10
Space group P2_1/c (No. 14), 42 atoms in the conventional cell
Cell: a = 8.293 Å, b = 6.452 Å, c = 8.453 Å, β = 99.13 °
Co ×2 at 0.5000 0.0000 0.5000; neighbours 6 O at 2.02–2.15 Å
H ×4 at 0.7772 0.2189 0.5569; neighbours 1 O at 0.98 Å
H ×4 at 0.7674 0.1112 0.7232; neighbours 1 O at 0.98 Å
H ×4 at 0.6593 0.0083 0.2609; neighbours 1 O at 0.98 Å
H ×4 at 0.4927 0.1184 0.1929; neighbours 1 O at 0.98 Å
I ×4 at 0.1640 0.1816 0.9707; neighbours 3 O at 1.80–1.82 Å
O ×4 at 0.6167 0.7831 0.9774; neighbours 1 I at 1.82 Å, 1 Co at 2.09 Å
O ×4 at 0.7408 0.4059 0.1072; neighbours 2 H at 0.98 Å, 1 Co at 2.15 Å
O ×4 at 0.5683 0.4130 0.7912; neighbours 2 H at 0.98 Å, 1 Co at 2.02 Å
O ×4 at 0.1553 0.3845 0.2628; neighbours 1 I at 1.80 Å
O ×4 at 0.8416 0.4255 0.4413; neighbours 1 I at 1.82 Å
Volume 223.3 Å³ per formula unit, formation energy -435 kcal/mol

---

KCoH2PO5
Space group Pmn2_1 (No. 31), 20 atoms in the conventional cell
Cell: a = 5.560 Å, b = 8.182 Å, c = 4.748 Å
K ×2 at 0.0000 0.9569 0.2128; neighbours 9 O at 2.64–3.36 Å
Co ×2 at 0.0000 0.5174 0.0857; neighbours 6 O at 2.04–2.18 Å
P ×2 at 0.0000 0.2865 0.6563; neighbours 4 O at 1.51–1.57 Å
H ×4 at 0.1396 0.6976 0.6626; neighbours 1 O at 0.97 Å
O ×2 at 0.0000 0.3164 0.3395; neighbours 1 P at 1.52 Å, 1 Co at 2.04 Å, 1 K at 3.00 Å
O ×2 at 0.0000 0.1052 0.7181; neighbours 1 P at 1.51 Å, 4 K at 2.64–2.83 Å
O ×2 at 0.0000 0.7131 0.7834; neighbours 2 H at 0.97 Å, 1 Co at 2.15 Å, 2 K at 2.85–3.36 Å
O ×4 at 0.2206 0.3728 0.7987; neighbours 1 P at 1.57 Å, 2 Co at 2.06–2.18 Å, 1 K at 3.14 Å
Volume 108.0 Å³ per formula unit, formation energy -448 kcal/mol

---

K2CoH6P2O8
Space group C2/m (No. 12), 38 atoms in the conventional cell
Cell: a = 12.441 Å, b = 5.297 Å, c = 7.292 Å, β = 115.84 °
K ×4 at 0.6614 0.5000 0.7864; neighbours 8 O at 2.70–3.13 Å
Co ×2 at 0.5000 0.0000 0.0000; neighbours 6 O at 2.07–2.16 Å
P ×4 at 0.6514 0.5000 0.2438; neighbours 1 H at 1.41 Å, 3 O at 1.52 Å
H ×4 at 0.7728 0.5000 0.3844; neighbours 1 P at 1.41 Å
H ×8 at 0.5330 0.8515 0.3529; neighbours 1 O at 0.98 Å
O ×4 at 0.5804 0.5000 0.3689; neighbours 1 P at 1.52 Å, 2 K at 2.71–2.76 Å
O ×4 at 0.9860 0.5000 0.2854; neighbours 2 H at 0.98 Å, 1 Co at 2.16 Å, 2 K at 3.13 Å
O ×8 at 0.6355 0.2636 0.1160; neighbours 1 P at 1.52 Å, 1 Co at 2.07 Å, 2 K at 2.70–2.85 Å
Volume 216.2 Å³ per formula unit, formation energy -741 kcal/mol

---

K2CoH8P4O16
Space group P-1 (No. 2), 31 atoms in the conventional cell
Cell: a = 6.811 Å, b = 7.329 Å, c = 7.528 Å, α = 80.15 °, β = 72.09 °, γ = 82.68 °
K ×2 at 0.1084 0.7394 0.3017; neighbours 10 O at 2.74–3.42 Å
Co ×1 at 0.5000 0.5000 0.5000; neighbours 6 O at 2.08–2.09 Å
P ×2 at 0.6789 0.7210 0.7565; neighbours 4 O at 1.49–1.60 Å
P ×2 at 0.2495 0.8139 0.7617; neighbours 4 O at 1.50–1.60 Å
H ×2 at 0.7519 0.9519 0.5366; neighbours 1 O at 1.01 Å
H ×2 at 0.9507 0.7243 0.9317; neighbours 1 O at 1.01 Å
H ×2 at 0.3751 0.3248 0.8571; neighbours 1 O at 0.98 Å
H ×2 at 0.3878 0.1852 0.7169; neighbours 1 O at 0.98 Å
O ×2 at 0.4371 0.7659 0.8530; neighbours 2 P at 1.60 Å, 1 K at 3.42 Å
O ×2 at 0.7085 0.6043 0.6039; neighbours 1 P at 1.50 Å, 1 Co at 2.09 Å, 2 K at 2.75–3.11 Å
O ×2 at 0.7647 0.6393 0.9153; neighbours 1 P at 1.49 Å, 1 K at 3.35 Å
O ×2 at 0.7688 0.9137 0.6668; neighbours 1 H at 1.01 Å, 1 P at 1.57 Å, 2 K at 2.84–3.33 Å
O ×2 at 0.2560 0.6767 0.6336; neighbours 1 P at 1.50 Å, 1 Co at 2.08 Å, 1 K at 2.92 Å
O ×2 at 0.0653 0.7903 0.9454; neighbours 1 H at 1.01 Å, 1 P at 1.56 Å, 1 K at 2.74 Å
O ×2 at 0.2566 0.0133 0.6710; neighbours 1 P at 1.50 Å, 1 K at 2.86 Å
O ×2 at 0.4525 0.2908 0.7328; neighbours 2 H at 0.98 Å, 1 Co at 2.09 Å, 1 K at 2.90 Å
Volume 351.2 Å³ per formula unit, formation energy -1395 kcal/mol